# Relaxed crystal structures (computed, from a machine-learned potential, ±5 kJ/mol per atom)

### BaP4O11
Space group P2_1/c (No. 14), 64 atoms in the conventional cell
Cell: a = 9.252 Å, b = 12.717 Å, c = 12.942 Å, β = 133.42 °
Ba ×4 at 0.9616 0.0158 0.7312; neighbours 6 O at 2.60–2.65 Å
P ×4 at 0.6594 0.2870 0.5787; neighbours 4 O at 1.46–1.63 Å
P ×4 at 0.3902 0.3309 0.2761; neighbours 4 O at 1.45–1.58 Å
P ×4 at 0.5094 0.0019 0.3101; neighbours 4 O at 1.47–1.63 Å
P ×4 at 0.6221 0.6644 0.3920; neighbours 4 O at 1.45–1.58 Å
O ×4 at 0.7728 0.6158 0.7525; neighbours 1 P at 1.45 Å, 1 Ba at 2.64 Å
O ×4 at 0.3260 0.0245 0.2775; neighbours 1 P at 1.47 Å, 1 Ba at 2.64 Å
O ×4 at 0.5054 0.7347 0.4123; neighbours 2 P at 1.56–1.63 Å
O ×4 at 0.7113 0.3991 0.6035; neighbours 1 P at 1.47 Å, 1 Ba at 2.65 Å
O ×4 at 0.8078 0.2032 0.6598; neighbours 1 P at 1.46 Å, 1 Ba at 2.60 Å
O ×4 at 0.2071 0.1076 0.9845; neighbours 1 P at 1.45 Å, 1 Ba at 2.65 Å
O ×4 at 0.5259 0.2601 0.4115; neighbours 2 P at 1.56–1.63 Å
O ×4 at 0.3074 0.2486 0.1552; neighbours 2 P at 1.58 Å
O ×4 at 0.4579 0.5963 0.2580; neighbours 2 P at 1.56–1.63 Å
O ×4 at 0.4598 0.9027 0.2097; neighbours 2 P at 1.56–1.63 Å
O ×4 at 0.7040 0.9828 0.4538; neighbours 1 P at 1.47 Å, 1 Ba at 2.64 Å
Volume 276.5 Å³ per formula unit, formation energy -4001 kJ/mol

### HgHNO4
Space group P2_1/c (No. 14), 28 atoms in the conventional cell
Cell: a = 6.549 Å, b = 7.133 Å, c = 7.693 Å, β = 115.12 °
Hg ×4 at 0.0071 0.6296 0.7692; neighbours 7 O at 2.08–2.76 Å
H ×4 at 0.7261 0.8633 0.5508; neighbours 1 O at 0.98 Å
N ×4 at 0.4138 0.8392 0.0798; neighbours 3 O at 1.23–1.27 Å
O ×4 at 0.2128 0.8912 0.0372; neighbours 1 N at 1.27 Å, 3 Hg at 2.66–2.76 Å
O ×4 at 0.4433 0.7004 0.9933; neighbours 1 N at 1.25 Å, 1 Hg at 2.69 Å
O ×4 at 0.5735 0.9256 0.2015; neighbours 1 N at 1.23 Å, 1 Hg at 2.69 Å
O ×4 at 0.1084 0.3695 0.8982; neighbours 1 H at 0.98 Å, 2 Hg at 2.08 Å
Volume 81.3 Å³ per formula unit, formation energy -355 kJ/mol

### Mn6Ga29
Space group P-1 (No. 2), 70 atoms in the conventional cell
Cell: a = 6.267 Å, b = 9.893 Å, c = 18.790 Å, α = 90.57 °, β = 90.85 °, γ = 90.41 °
Mn ×2 at 0.9977 0.1610 0.6642; neighbours 9 Ga at 2.39–2.65 Å, 1 Mn at 3.09 Å
Mn ×2 at 0.9948 0.8445 0.9946; neighbours 9 Ga at 2.40–2.53 Å, 1 Mn at 3.08 Å
Mn ×2 at 0.5060 0.6555 0.5048; neighbours 9 Ga at 2.41–2.55 Å, 1 Mn at 3.08 Å
Mn ×2 at 0.5018 0.3368 0.8352; neighbours 9 Ga at 2.39–2.61 Å, 1 Mn at 3.09 Å
Mn ×2 at 0.4888 0.6489 0.8274; neighbours 9 Ga at 2.40–2.82 Å, 1 Mn at 3.09 Å
Mn ×2 at 0.0128 0.8496 0.6721; neighbours 9 Ga at 2.40–2.86 Å, 1 Mn at 3.09 Å
Ga ×2 at 0.9761 0.4283 0.6624; neighbours 6 Ga at 2.63–2.97 Å, 1 Mn at 2.65 Å
Ga ×2 at 0.9828 0.9859 0.2284; neighbours 6 Ga at 2.40–2.93 Å, 2 Mn at 2.47–2.50 Å
Ga ×2 at 0.9657 0.9924 0.5627; neighbours 5 Ga at 2.41–2.87 Å, 2 Mn at 2.52 Å
Ga ×2 at 0.9426 0.6056 0.9777; neighbours 7 Ga at 2.37–3.05 Å, 1 Mn at 2.40 Å
Ga ×2 at 0.9444 0.0125 0.8965; neighbours 7 Ga at 2.40–2.98 Å, 2 Mn at 2.50–2.51 Å
Ga ×2 at 0.8156 0.4912 0.5169; neighbours 7 Ga at 2.41–3.02 Å, 2 Mn at 2.50–2.55 Å
Ga ×2 at 0.8120 0.5143 0.1663; neighbours 7 Ga at 2.39–3.01 Å, 2 Mn at 2.47 Å
Ga ×2 at 0.8088 0.5015 0.8417; neighbours 7 Ga at 2.39–3.02 Å, 2 Mn at 2.50 Å
Ga ×2 at 0.7784 0.7132 0.5989; neighbours 2 Mn at 2.40–2.50 Å, 5 Ga at 2.68–2.93 Å
Ga ×2 at 0.7667 0.7447 0.4225; neighbours 2 Mn at 2.41–2.43 Å, 4 Ga at 2.78–2.87 Å
Ga ×2 at 0.7601 0.7480 0.7523; neighbours 2 Mn at 2.42 Å, 7 Ga at 2.80–2.99 Å
Ga ×2 at 0.7561 0.2485 0.7520; neighbours 2 Mn at 2.41 Å, 6 Ga at 2.79–3.02 Å
Ga ×2 at 0.7514 0.7569 0.0833; neighbours 2 Mn at 2.41–2.44 Å, 6 Ga at 2.77–3.04 Å
Ga ×2 at 0.7502 0.2599 0.9255; neighbours 2 Mn at 2.42 Å, 5 Ga at 2.79–2.93 Å
Ga ×2 at 0.7421 0.7483 0.2538; neighbours 2 Mn at 2.39 Å, 6 Ga at 2.83–2.99 Å
Ga ×2 at 0.7313 0.2388 0.5805; neighbours 2 Mn at 2.41 Å, 5 Ga at 2.83–2.99 Å
Ga ×2 at 0.7064 0.7873 0.9056; neighbours 2 Mn at 2.40–2.50 Å, 5 Ga at 2.68–2.97 Å
Ga ×2 at 0.6915 0.9958 0.6730; neighbours 6 Ga at 2.41–2.99 Å, 2 Mn at 2.49–2.52 Å
Ga ×2 at 0.6883 0.9909 0.3477; neighbours 8 Ga at 2.41–3.04 Å, 2 Mn at 2.47–2.50 Å
Ga ×2 at 0.5375 0.4888 0.7284; neighbours 7 Ga at 2.40–2.97 Å, 2 Mn at 2.45–2.53 Å
Ga ×2 at 0.5489 0.8950 0.5252; neighbours 7 Ga at 2.37–3.04 Å, 1 Mn at 2.41 Å
Ga ×2 at 0.4867 0.9269 0.1612; neighbours 6 Ga at 2.60–2.96 Å, 1 Mn at 2.61 Å
Ga ×2 at 0.4955 0.5063 0.9365; neighbours 7 Ga at 2.39–3.05 Å, 2 Mn at 2.50–2.53 Å
Ga ×2 at 0.4645 0.4922 0.6027; neighbours 6 Ga at 2.40–2.93 Å, 2 Mn at 2.48–2.49 Å
Ga ×2 at 0.3567 0.8601 0.7738; neighbours 2 Mn at 2.47–2.86 Å, 6 Ga at 2.60–2.82 Å
Ga ×2 at 0.3121 0.9960 0.9842; neighbours 6 Ga at 2.42–2.97 Å, 2 Mn at 2.49–2.53 Å
Ga ×2 at 0.2434 0.7560 0.9072; neighbours 2 Mn at 2.41–2.44 Å, 6 Ga at 2.76–3.01 Å
Ga ×2 at 0.2397 0.7420 0.5866; neighbours 2 Mn at 2.41–2.44 Å, 6 Ga at 2.73–3.02 Å
Ga ×2 at 0.1659 0.6397 0.7213; neighbours 2 Mn at 2.48–2.82 Å, 6 Ga at 2.62–2.83 Å
Volume 582.4 Å³ per formula unit, formation energy -523 kJ/mol

### Li4CrV3O8
Space group P-1 (No. 2), 32 atoms in the conventional cell
Cell: a = 5.083 Å, b = 7.686 Å, c = 7.688 Å, α = 81.90 °, β = 83.78 °, γ = 71.19 °
Li ×2 at 0.0004 0.6869 0.9374; neighbours 6 O at 2.10–2.14 Å
Li ×2 at 0.0031 0.4346 0.6872; neighbours 6 O at 2.10–2.16 Å
Li ×2 at 0.0001 0.0627 0.8091; neighbours 6 O at 2.11–2.14 Å
Li ×2 at 0.0022 0.1844 0.4401; neighbours 6 O at 2.09–2.15 Å
V ×2 at 0.5004 0.3753 0.8755; neighbours 6 O at 2.01 Å
V ×1 at 0.5000 0.5000 0.5000; neighbours 6 O at 2.01 Å
V ×2 at 0.4982 0.2507 0.2500; neighbours 6 O at 2.01 Å
V ×1 at 0.5000 0.0000 0.0000; neighbours 6 O at 2.01 Å
Cr ×2 at 0.5003 0.1246 0.6248; neighbours 6 O at 1.99 Å
O ×2 at 0.7348 0.5340 0.9073; neighbours 3 V at 2.01 Å, 3 Li at 2.10–2.12 Å
O ×2 at 0.2697 0.5896 0.7180; neighbours 3 V at 2.01 Å, 3 Li at 2.11–2.15 Å
O ×2 at 0.7296 0.6624 0.5306; neighbours 1 Cr at 2.00 Å, 2 V at 2.01 Å, 3 Li at 2.10–2.16 Å
O ×2 at 0.2713 0.2134 0.8415; neighbours 1 Cr at 2.00 Å, 2 V at 2.01 Å, 3 Li at 2.11–2.14 Å
O ×2 at 0.7294 0.2839 0.6566; neighbours 1 Cr at 2.00 Å, 2 V at 2.01 Å, 3 Li at 2.11–2.13 Å
O ×2 at 0.7300 0.9115 0.7800; neighbours 1 Cr at 2.00 Å, 2 V at 2.01 Å, 3 Li at 2.11–2.14 Å
O ×2 at 0.7265 0.0347 0.4087; neighbours 2 Cr at 1.99 Å, 1 V at 2.02 Å, 3 Li at 2.09–2.13 Å
O ×2 at 0.7307 0.1604 0.0325; neighbours 3 V at 2.01 Å, 3 Li at 2.12–2.14 Å
Volume 140.4 Å³ per formula unit, formation energy -3844 kJ/mol